# Relaxed crystal structures (calculated, ±0.7 kcal/mol per atom)

Sc6RhTe2
Space group P-62m (No. 189), 9 atoms in the conventional cell
Cell: a = 7.737 Å, c = 3.760 Å
Sc ×3 at 0.2433 0.0000 0.0000
Sc ×3 at 0.6085 0.0000 0.5000
Te ×2 at 0.6667 0.3333 0.0000
Rh ×1 at 0.0000 0.0000 0.5000
Volume 194.9 Å³ per formula unit, formation energy -176 kcal/mol
Same arrangement of atoms: Ho6MnTe2, Ho6MnBi2, Sc6FeSb2, Er6RuTe2

BaHoFe4O7
Space group P2_1 (No. 4), 26 atoms in the conventional cell
Cell: a = 6.210 Å, b = 9.132 Å, c = 6.252 Å, β = 90.93 °
Ba ×2 at 0.2695 0.9982 0.7338
Ho ×2 at 0.7475 0.7483 0.7550
Fe ×2 at 0.5101 0.3709 0.7687
Fe ×2 at 0.7804 0.1337 0.9732
Fe ×2 at 0.7384 0.1235 0.4988
Fe ×2 at 0.9954 0.3620 0.7191
O ×2 at 0.7253 0.9921 0.7431
O ×2 at 0.7465 0.4989 0.7201
O ×2 at 0.0647 0.2136 0.9390
O ×2 at 0.4641 0.2382 0.5411
O ×2 at 0.9545 0.2729 0.4359
O ×2 at 0.5491 0.2745 0.0371
O ×2 at 0.2577 0.4942 0.7702
Volume 177.2 Å³ per formula unit, formation energy -664 kcal/mol